Relaxed crystal structures (calculated, from a machine-learned potential, ±0.05 eV/atom)

MgHg2
Space group I4/mmm (No. 139), 6 atoms in the conventional cell
Cell: a = 3.249 Å, c = 11.733 Å
Mg ×2 at 0.5000 0.5000 0.5000; neighbours 8 Hg at 2.95 Å, 4 Mg at 3.25 Å
Hg ×4 at 0.0000 0.0000 0.3421; neighbours 4 Mg at 2.95 Å, 8 Hg at 3.15–3.25 Å
Volume 61.9 Å³ per formula unit, formation energy −0.190 eV/atom

MgHg2
Space group C2/m (No. 12), 12 atoms in the conventional cell
Cell: a = 11.359 Å, b = 3.270 Å, c = 6.978 Å, β = 106.53 °
Mg ×4 at 0.4768 0.5000 0.2200; neighbours 9 Hg at 2.93–3.34 Å, 3 Mg at 3.26 Å
Hg ×4 at 0.3555 0.0000 0.4557; neighbours 4 Mg at 2.93–3.00 Å, 8 Hg at 3.10–3.27 Å
Hg ×4 at 0.3294 0.0000 0.8876; neighbours 5 Mg at 2.94–3.34 Å, 7 Hg at 3.11–3.27 Å
Volume 62.1 Å³ per formula unit, formation energy −0.187 eV/atom

Mg3Hg
Space group P6_3/mmc (No. 194), 8 atoms in the conventional cell
Cell: a = 4.800 Å, c = 8.557 Å
Mg ×4 at 0.3333 0.6667 0.9225; neighbours 4 Hg at 2.80–3.14 Å, 7 Mg at 2.95–3.14 Å
Mg ×2 at 0.0000 0.0000 0.2500; neighbours 3 Hg at 2.77 Å, 6 Mg at 3.14 Å
Hg ×2 at 0.6667 0.3333 0.7500; neighbours 11 Mg at 2.77–3.14 Å
Volume 85.4 Å³ per formula unit, formation energy −0.181 eV/atom
Same arrangement of atoms: Mg3Pd, Li3P, Mg3Pt, Li3As

MgHg5
Space group P-62m (No. 189), 6 atoms in the conventional cell
Cell: a = 5.686 Å, c = 4.663 Å
Mg ×1 at 0.0000 0.0000 0.5000; neighbours 12 Hg at 2.96–3.28 Å
Hg ×3 at 0.0000 0.6804 0.0000; neighbours 2 Mg at 2.96 Å, 6 Hg at 3.03–3.15 Å
Hg ×2 at 0.6667 0.3333 0.5000; neighbours 9 Hg at 3.03–3.28 Å, 3 Mg at 3.28 Å
Volume 130.6 Å³ per formula unit, formation energy −0.087 eV/atom

Mg2Hg
Space group Pnma (No. 62), 12 atoms in the conventional cell
Cell: a = 6.189 Å, b = 4.570 Å, c = 8.755 Å
Mg ×4 at 0.9536 0.2500 0.7038; neighbours 5 Hg at 2.91–3.11 Å, 8 Mg at 3.14–3.38 Å
Mg ×4 at 0.1740 0.7500 0.9423; neighbours 4 Hg at 2.83–2.87 Å, 8 Mg at 3.14–3.38 Å
Hg ×4 at 0.7808 0.2500 0.3795; neighbours 9 Mg at 2.83–3.11 Å
Volume 61.9 Å³ per formula unit, formation energy −0.266 eV/atom

MgHg
Space group Pm-3m (No. 221), 2 atoms in the conventional cell
Cell: a = 3.420 Å
Mg ×1 at 0.5000 0.5000 0.5000; neighbours 8 Hg at 2.96 Å, 6 Mg at 3.42 Å
Hg ×1 at 0.0000 0.0000 0.0000; neighbours 8 Mg at 2.96 Å
Volume 40.0 Å³ per formula unit, formation energy −0.293 eV/atom
Same arrangement of atoms: CeTl, ErP, SrTe, MgEr

MgHg3
Space group Pm-3m (No. 221), 4 atoms in the conventional cell
Cell: a = 4.382 Å
Mg ×1 at 0.0000 0.0000 0.0000; neighbours 12 Hg at 3.10 Å
Hg ×3 at 0.5000 0.5000 0.0000; neighbours 8 Hg at 3.10 Å, 4 Mg at 3.10 Å
Volume 84.2 Å³ per formula unit, formation energy −0.148 eV/atom
Same arrangement of atoms: Na3Zr, Pd3Au, Tl3Sb, CrCo3

MgHg3
Space group I4/mmm (No. 139), 8 atoms in the conventional cell
Cell: a = 4.385 Å, c = 8.753 Å
Mg ×2 at 0.0000 0.0000 0.0000; neighbours 12 Hg at 3.10 Å
Hg ×2 at 0.5000 0.5000 0.0000; neighbours 8 Hg at 3.10 Å, 4 Mg at 3.10 Å
Hg ×4 at 0.0000 0.5000 0.2500; neighbours 8 Hg at 3.10 Å, 4 Mg at 3.10 Å
Volume 84.2 Å³ per formula unit, formation energy −0.140 eV/atom
Same arrangement of atoms: YbPm3, Tb3Sc, Pd3Cu, Ba3Ho